Crystal structures (computed, ±0.05 eV per atom)

### Hg3H4S2O11
Space group C2/c (No. 15), 80 atoms in the conventional cell
Cell: a = 7.065 Å, b = 8.886 Å, c = 14.423 Å, β = 98.93 °
Hg ×4 at 0.7500 0.7500 0.5000; neighbours 6 O at 2.15–2.45 Å
Hg ×8 at 0.2508 0.9354 0.6494; neighbours 5 O at 2.05–2.69 Å
H ×8 at 0.5917 0.6897 0.6489; neighbours 1 O at 0.98 Å
H ×8 at 0.4090 0.2654 0.7117; neighbours 1 O at 0.98 Å
S ×8 at 0.7188 0.0910 0.6050; neighbours 4 O at 1.46–1.54 Å
O ×8 at 0.2205 0.1647 0.6365; neighbours 1 H at 0.98 Å, 2 Hg at 2.05–2.15 Å
O ×8 at 0.3413 0.7131 0.6609; neighbours 1 S at 1.54 Å, 1 Hg at 2.08 Å
O ×8 at 0.6218 0.0057 0.6705; neighbours 1 S at 1.46 Å, 2 Hg at 2.67–2.69 Å
O ×8 at 0.8553 0.9977 0.5636; neighbours 1 S at 1.47 Å, 1 Hg at 2.45 Å
O ×8 at 0.5839 0.1649 0.5323; neighbours 1 S at 1.46 Å, 1 Hg at 2.45 Å
O ×4 at 0.5000 0.3319 0.7500; neighbours 2 H at 0.98 Å, 2 Hg at 2.62 Å
Volume 223.6 Å³ per formula unit, formation energy -22.86 eV per formula unit

### Na5CrHO4
Space group Pnma (No. 62), 88 atoms in the conventional cell
Cell: a = 9.937 Å, b = 9.890 Å, c = 11.991 Å
Na ×8 at 0.5333 0.5901 0.2252; neighbours 4 O at 2.29–2.66 Å
Na ×8 at 0.5751 0.0740 0.4163; neighbours 4 O at 2.29–2.40 Å
Na ×4 at 0.5999 0.7500 0.4493; neighbours 5 O at 2.39–2.53 Å
Na ×4 at 0.6057 0.2500 0.9760; neighbours 5 O at 2.30–2.65 Å
Na ×8 at 0.6305 0.5605 0.9802; neighbours 4 O at 2.32–2.44 Å
Na ×8 at 0.7172 0.5784 0.6811; neighbours 4 O at 2.29–2.74 Å
Cr ×4 at 0.5128 0.2500 0.2089; neighbours 3 O at 1.89–1.93 Å
Cr ×4 at 0.6903 0.2500 0.6135; neighbours 3 O at 1.79 Å
H ×8 at 0.7670 0.6348 0.3050; neighbours 1 O at 0.97 Å
O ×4 at 0.5633 0.7500 0.6467; neighbours 1 Cr at 1.89 Å, 5 Na at 2.32–2.39 Å
O ×8 at 0.5667 0.4013 0.1181; neighbours 1 Cr at 1.93 Å, 5 Na at 2.29–2.37 Å
O ×8 at 0.5928 0.4019 0.6072; neighbours 1 Cr at 1.79 Å, 5 Na at 2.31–2.53 Å
O ×4 at 0.6283 0.7500 0.1100; neighbours 1 Cr at 1.80 Å, 5 Na at 2.30–2.54 Å
O ×8 at 0.7614 0.0775 0.8665; neighbours 1 H at 0.97 Å, 6 Na at 2.29–2.74 Å
Volume 147.3 Å³ per formula unit, formation energy -16.82 eV per formula unit

### W9CoAl3C3
Space group P6_3/mmc (No. 194), 32 atoms in the conventional cell
Cell: a = 7.893 Å, c = 7.775 Å
Al ×6 at 0.8902 0.7804 0.7500; neighbours 2 Co at 2.46 Å, 2 Al at 2.60 Å, 8 W at 2.65–2.80 Å
Co ×2 at 0.0000 0.0000 0.0000; neighbours 6 Al at 2.46 Å, 6 W at 2.83 Å
W ×12 at 0.2029 0.4058 0.9287; neighbours 2 C at 2.15 Å, 3 Al at 2.78–2.80 Å, 9 W at 2.78–3.09 Å, 1 Co at 2.83 Å
W ×6 at 0.4480 0.8960 0.2500; neighbours 2 C at 2.07 Å, 2 Al at 2.65 Å, 10 W at 2.72–3.01 Å
C ×6 at 0.5000 0.5000 0.0000; neighbours 6 W at 2.07–2.15 Å
Volume 209.8 Å³ per formula unit, formation energy -1.64 eV per formula unit

### Nd3Ni
Space group Pnma (No. 62), 16 atoms in the conventional cell
Cell: a = 7.008 Å, b = 9.832 Å, c = 6.360 Å
Nd ×8 at 0.1765 0.0647 0.3271; neighbours 3 Ni at 2.82–3.48 Å, 12 Nd at 3.55–5.00 Å
Nd ×4 at 0.0333 0.2500 0.8562; neighbours 3 Ni at 2.81–3.81 Å, 12 Nd at 3.62–3.96 Å
Ni ×4 at 0.3856 0.2500 0.0669; neighbours 9 Nd at 2.81–3.81 Å
Volume 109.5 Å³ per formula unit, formation energy -0.74 eV per formula unit